Crystal structures (computed, ±0.05 eV/atom)

### K2LiSe2
Space group P2/m (No. 10), 5 atoms in the conventional cell
Cell: a = 5.550 Å, b = 3.316 Å, c = 8.120 Å, β = 109.52 °
K ×2 at 0.8231 0.5000 0.1493; neighbours 6 Se at 3.30–3.38 Å
Li ×1 at 0.5000 0.5000 0.5000; neighbours 4 Se at 2.62 Å
Se ×2 at 0.6352 0.0000 0.7649; neighbours 2 Li at 2.62 Å, 6 K at 3.30–3.38 Å
Volume 140.8 Å³ per formula unit, formation energy −1.098 eV/atom

### Ba2AuIn3
Space group Cm (No. 8), 12 atoms in the conventional cell
Cell: a = 11.683 Å, b = 5.013 Å, c = 8.264 Å, β = 132.94 °
Ba ×2 at 0.0552 0.0000 0.3054; neighbours 3 Au at 3.44–3.48 Å, 9 In at 3.48–3.86 Å, 6 Ba at 4.18–5.01 Å
Ba ×2 at 0.9465 0.0000 0.6950; neighbours 9 In at 3.40–3.76 Å, 3 Au at 3.71–3.75 Å, 6 Ba at 4.18–5.01 Å
In ×2 at 0.1503 0.5000 0.7093; neighbours 1 Au at 2.89 Å, 3 In at 2.97–3.06 Å, 6 Ba at 3.40–3.86 Å
In ×2 at 0.6752 0.0000 0.1030; neighbours 2 Au at 2.87 Å, 2 In at 3.06–3.10 Å, 6 Ba at 3.52–3.77 Å
In ×2 at 0.3363 0.0000 0.9089; neighbours 3 In at 2.97–3.10 Å, 1 Au at 3.05 Å, 6 Ba at 3.48–3.76 Å
Au ×2 at 0.8364 0.5000 0.2786; neighbours 4 In at 2.87–3.05 Å, 6 Ba at 3.44–3.75 Å
Volume 177.2 Å³ per formula unit, formation energy −0.602 eV/atom

### TbHg
Space group Pm-3m (No. 221), 2 atoms in the conventional cell
Cell: a = 3.672 Å
Tb ×1 at 0.0000 0.0000 0.0000; neighbours 8 Hg at 3.18 Å, 6 Tb at 3.67 Å
Hg ×1 at 0.5000 0.5000 0.5000; neighbours 8 Tb at 3.18 Å
Volume 49.5 Å³ per formula unit, formation energy −0.648 eV/atom

### Sr4IrN4
Space group Pnma (No. 62), 36 atoms in the conventional cell
Cell: a = 13.964 Å, b = 3.640 Å, c = 14.121 Å
Sr ×4 at 0.0425 0.2500 0.3840; neighbours 4 N at 2.70–2.81 Å
Sr ×4 at 0.2344 0.2500 0.9768; neighbours 5 N at 2.43–2.71 Å
Sr ×4 at 0.2772 0.2500 0.2368; neighbours 5 N at 2.47–2.82 Å
Sr ×4 at 0.4897 0.2500 0.6210; neighbours 6 N at 2.43–2.66 Å
Ir ×4 at 0.1279 0.2500 0.5862
N ×4 at 0.8764 0.2500 0.7448; neighbours 1 N at 1.28 Å, 5 Sr at 2.47–2.82 Å
N ×4 at 0.4090 0.2500 0.4682; neighbours 1 N at 1.29 Å, 5 Sr at 2.43–2.71 Å
N ×4 at 0.3250 0.2500 0.8299; neighbours 1 N at 1.28 Å, 5 Sr at 2.43–2.70 Å
N ×4 at 0.3718 0.2500 0.3843; neighbours 1 N at 1.29 Å, 5 Sr at 2.47–2.69 Å
Volume 179.5 Å³ per formula unit, formation energy −0.260 eV/atom

### Cs2BiAuI6
Space group Fm-3m (No. 225), 40 atoms in the conventional cell
Cell: a = 11.875 Å
Cs ×8 at 0.2500 0.2500 0.7500; neighbours 12 I at 4.20 Å
Bi ×4 at 0.0000 0.0000 0.0000; neighbours 6 I at 3.05 Å
Au ×4 at 0.0000 0.0000 0.5000; neighbours 6 I at 2.89 Å
I ×24 at 0.2566 0.0000 0.0000; neighbours 1 Au at 2.89 Å, 1 Bi at 3.05 Å, 4 Cs at 4.20 Å
Volume 418.7 Å³ per formula unit, formation energy −0.852 eV/atom

### Na3Ca7Ti7Ta3O30
Space group P1 (No. 1), 100 atoms in the conventional cell
Cell: a = 5.377 Å, b = 5.455 Å, c = 38.476 Å, α = 89.99 °, β = 89.97 °, γ = 89.89 °
Na: neighbours 9 to 10 O at 2.30–3.03 Å
Ca: neighbours 10 to 11 O at 2.33–3.14 Å
Ta: neighbours 6 O at 1.90–2.06 Å
Ti: neighbours 6 O at 1.77–2.24 Å
O: neighbours 0 to 2 Ti at 1.77–2.24 Å, 0 to 4 Ca at 2.33–3.14 Å, 0 to 2 Ta at 1.90–2.06 Å, 0 to 4 Na at 2.30–3.03 Å
Volume 564.2 Å³ per formula unit, formation energy −3.281 eV/atom

Crystal structure (±0.07 eV per atom)

PaBi3
Space group P6_3/mmc (No. 194), 8 atoms in the conventional cell
Cell: a = 6.657 Å, c = 5.925 Å
Pa ×2 at 0.3333 0.6667 0.7500
Bi ×6 at 0.1728 0.3456 0.2500
Volume 113.7 Å³ per formula unit, formation energy -0.86 eV per formula unit